## Reactions of solids, 0 K (calculated)

3 MoO3 + Ce2O3 → Ce2Mo3O12   -2.77 ± 0.3 eV
2 HgO + MoO2 → Hg2MoO4   -1.30 ± 0.12 eV
Cr2Se3 + MnSe → MnCr2Se4   -0.11 ± 0.2 eV
TiF4 + ZnF2 → ZnTiF6   -0.36 ± 0.06 eV
2 Si3N4 + 3 YN → Y3Si6N11   -0.58 ± 0.7 eV
3 V2O5 + Cs2O → 2 CsV3O8   -5.84 ± 0.4 eV
Sm2Se3 + 3 Er2Se3 → 2 SmEr3Se6   -0.28 ± 0.6 eV
Cs2Te + 3 MnTe → Cs2Mn3Te4   -1.37 ± 0.3 eV

4 TlCl + 3 PdCl2 ⟶ Tl4Pd3Cl10   -0.53 ± 0.12 eV
2 CuO + SrO ⟶ SrCu2O3   -0.15 ± 0.1 eV
2 B2O3 + Li2O ⟶ Li2B4O7   -2.30 ± 0.2 eV
NiO + Ag2O ⟶ Ag2NiO2   -0.12 ± 0.08 eV

2 AlCl3 + BaCl2 → BaAl2Cl8   -32 ± 8 kJ/mol
2 Li2O + B2O3 → Li4B2O5   -202 ± 18 kJ/mol
Ga2O3 + 2 Gd2O3 → Gd4Ga2O9   -23 ± 20 kJ/mol
SnS2 + Sm2S3 → Sm2SnS5   -15 ± 18 kJ/mol
GeS2 + 4 CdS → Cd4GeS6   -9 ± 20 kJ/mol
TcCl4 + 2 RbCl → Rb2TcCl6   -133 ± 6 kJ/mol